# Crystal structures (calculated, ±3 kJ/mol per atom)

### Cs2Ba2O3
Space group P2_1/c (No. 14), 14 atoms in the conventional cell
Cell: a = 8.167 Å, b = 6.837 Å, c = 7.351 Å, β = 116.06 °
Cs ×4 at 0.8780 0.6406 0.2603
Ba ×4 at 0.5704 0.3141 0.7128
O ×2 at 0.5000 0.5000 0.0000
O ×4 at 0.7262 0.0086 0.0352
Volume 184.4 Å³ per formula unit, formation energy -1402 kJ/mol

---

### CsBaO3
Space group Pm-3m (No. 221), 5 atoms in the conventional cell
Cell: a = 4.856 Å
Cs ×1 at 0.5000 0.5000 0.5000
Ba ×1 at 0.0000 0.0000 0.0000
O ×3 at 0.0000 0.0000 0.5000
Volume 114.5 Å³ per formula unit, formation energy -491 kJ/mol
Same arrangement of atoms: AgFeO3, EuCrO3, YbAlO3, SmGaO3

---

### Cs2BaO2
Space group Pbcn (No. 60), 20 atoms in the conventional cell
Cell: a = 11.167 Å, b = 6.874 Å, c = 7.223 Å
Cs ×8 at 0.6572 0.9108 0.0988
Ba ×4 at 0.5000 0.5315 0.7500
O ×8 at 0.6072 0.6932 0.4727
Volume 138.6 Å³ per formula unit, formation energy -868 kJ/mol

---

### Cs4BaP6O18
Space group P31c (No. 159), 58 atoms in the conventional cell
Cell: a = 11.464 Å, c = 9.038 Å
Cs ×6 at 0.0077 0.2367 0.0135
Cs ×2 at 0.6667 0.3333 0.7531
Ba ×2 at 0.3333 0.6667 0.7626
P ×6 at 0.5445 0.9945 0.4928
P ×6 at 0.2833 0.3080 0.7453
O ×6 at 0.6774 0.0177 0.5799
O ×6 at 0.9530 0.5752 0.8334
O ×6 at 0.5784 0.4527 0.0482
O ×6 at 0.9544 0.7925 0.7765
O ×6 at 0.1259 0.5489 0.9838
O ×6 at 0.3892 0.2165 0.2646
Volume 514.3 Å³ per formula unit, formation energy -7472 kJ/mol